Relaxed crystal structures (calculated, machine-learned potential, ±0.03 eV per atom)

Li9Mn7O16
Space group P-1 (No. 2), 32 atoms in the conventional cell
Cell: a = 5.621 Å, b = 5.887 Å, c = 10.034 Å, α = 87.67 °, β = 73.85 °, γ = 61.60 °
Li ×1; neighbours 6 O at 2.09–2.42 Å
Li ×1; neighbours 6 O at 2.08–2.16 Å
Li ×2; neighbours 6 O at 1.98–2.19 Å
Li ×2; neighbours 6 O at 2.00–2.25 Å
Li ×1; neighbours 6 O at 2.08–2.37 Å
Li ×1; neighbours 6 O at 2.08–2.14 Å
Li ×1; neighbours 6 O at 2.00–2.22 Å
Mn ×1; neighbours 6 O at 1.88–2.23 Å
Mn ×2; neighbours 6 O at 1.86–2.04 Å, 1 Mn at 2.79 Å
Mn ×2; neighbours 6 O at 1.90–2.30 Å, 1 Mn at 2.79 Å
Mn ×1; neighbours 6 O at 1.90–2.23 Å, 2 Mn at 2.81 Å
Mn ×1; neighbours 6 O at 1.90–2.19 Å, 2 Mn at 2.81 Å
O ×2; neighbours 2 Mn at 1.86–1.96 Å, 4 Li at 2.00–2.42 Å
O ×2; neighbours 2 Mn at 1.88–2.09 Å, 4 Li at 1.98–2.16 Å
O ×2; neighbours 2 Mn at 1.89 Å, 4 Li at 2.10–2.22 Å
O ×2; neighbours 3 Mn at 1.92–2.23 Å, 3 Li at 2.07–2.09 Å
O ×2; neighbours 3 Mn at 1.94–2.04 Å, 3 Li at 2.10–2.37 Å
O ×2; neighbours 3 Mn at 1.90–2.30 Å, 3 Li at 2.14–2.25 Å
O ×2; neighbours 3 Mn at 1.94–2.19 Å, 3 Li at 2.08–2.19 Å
O ×2; neighbours 3 Mn at 1.92–2.23 Å, 3 Li at 2.08–2.18 Å
Volume 278.9 Å³ per formula unit, formation energy -69.35 eV per formula unit

---

Li13Mn17O40
Space group C2/m (No. 12), 140 atoms in the conventional cell
Cell: a = 9.909 Å, b = 5.700 Å, c = 23.611 Å, β = 97.71 °
Li ×4; neighbours 4 O at 1.89–1.98 Å
Li ×2; neighbours 6 O at 2.05 Å
Li ×4; neighbours 4 O at 1.90–2.01 Å
Li ×4; neighbours 6 O at 1.99–2.06 Å
Li ×4; neighbours 4 O at 1.87–1.99 Å
Li ×4; neighbours 4 O at 1.88–1.96 Å
Li ×4; neighbours 4 O at 1.88–1.97 Å
Mn ×4; neighbours 6 O at 1.86–1.94 Å
Mn ×4; neighbours 6 O at 1.83–1.96 Å, 2 Mn at 2.81 Å
Mn ×8; neighbours 6 O at 1.85–1.95 Å, 1 Mn at 2.81 Å
Mn ×8; neighbours 6 O at 1.88–1.94 Å, 2 Mn at 2.81 Å
Mn ×4; neighbours 6 O at 1.91–1.92 Å
Mn ×2; neighbours 6 O at 1.90–1.92 Å
Mn ×4; neighbours 6 O at 1.80–2.01 Å, 2 Mn at 2.81 Å
O ×8; neighbours 3 Mn at 1.93–1.96 Å, 1 Li at 1.95 Å
O ×8; neighbours 2 Mn at 1.85 Å, 2 Li at 1.90–2.05 Å
O ×4; neighbours 3 Mn at 1.92 Å, 1 Li at 1.96 Å
O ×4; neighbours 3 Mn at 1.94 Å, 1 Li at 2.01 Å
O ×4; neighbours 2 Mn at 1.85 Å, 2 Li at 1.91–2.05 Å
O ×4; neighbours 3 Mn at 1.91–1.95 Å, 1 Li at 1.98 Å
O ×4; neighbours 2 Li at 1.87–1.99 Å, 2 Mn at 1.88 Å
O ×8; neighbours 2 Mn at 1.83–1.88 Å, 2 Li at 1.88–2.04 Å
O ×8; neighbours 2 Mn at 1.80–1.91 Å, 2 Li at 1.88–2.06 Å
O ×4; neighbours 3 Mn at 1.90–1.94 Å, 1 Li at 1.95 Å
O ×4; neighbours 3 Mn at 1.92–1.95 Å, 1 Li at 1.99 Å
O ×4; neighbours 3 Mn at 1.92 Å, 1 Li at 1.95 Å
O ×8; neighbours 3 Mn at 1.90–2.01 Å, 1 Li at 1.95 Å
O ×4; neighbours 3 Mn at 1.92 Å, 1 Li at 1.97 Å
O ×4; neighbours 2 Mn at 1.88 Å, 2 Li at 1.89–1.99 Å
Volume 660.8 Å³ per formula unit, formation energy -144.86 eV per formula unit

---

Li3Mn2O5
Space group C2/m (No. 12), 40 atoms in the conventional cell
Cell: a = 9.588 Å, b = 2.812 Å, c = 13.051 Å, β = 103.30 °
Li ×2; neighbours 6 O at 2.05–2.36 Å
Li ×2; neighbours 6 O at 2.04–2.06 Å
Li ×4; neighbours 6 O at 1.99–2.19 Å
Li ×4; neighbours 6 O at 1.99–2.33 Å
Mn ×4; neighbours 6 O at 1.76–2.15 Å, 2 Mn at 2.81 Å
Mn ×4; neighbours 6 O at 1.93–2.28 Å, 2 Mn at 2.81 Å
O ×4; neighbours 3 Mn at 1.94–2.16 Å, 3 Li at 2.08–2.14 Å
O ×4; neighbours 1 Mn at 1.76 Å, 5 Li at 1.99–2.06 Å
O ×4; neighbours 2 Mn at 1.89 Å, 4 Li at 1.99–2.19 Å
O ×4; neighbours 3 Mn at 1.93–2.15 Å, 3 Li at 2.10–2.36 Å
O ×4; neighbours 3 Mn at 1.93–2.28 Å, 3 Li at 2.05–2.33 Å
Volume 85.6 Å³ per formula unit, formation energy -21.67 eV per formula unit